# Crystal structures of Pd2AuBi (computed, machine-learned potential, ±7 meV/atom)

1) I-4m2, 69.9 Å³ per formula unit, relative energy 59 meV/atom; a = 4.018 Å, c = 8.664 Å
   Bi (0.000, 0.500, 0.750): 8 Pd at 2.84–2.95 Å, 4 Au at 2.95 Å
   Pd (0.500, 0.500, 0.000): 4 Au at 2.84 Å, 4 Bi at 2.95 Å, 4 Pd at 2.95 Å
   Pd (0.500, 0.000, 0.750): 4 Bi at 2.84 Å, 4 Au at 2.95 Å, 4 Pd at 2.95 Å
   Au (0.000, 0.000, 0.000): 8 Pd at 2.84–2.95 Å, 4 Bi at 2.95 Å

2) Fm-3m, 69.6 Å³ per formula unit, relative energy 0 meV/atom; a = 6.531 Å
   Bi (0.000, 0.500, 0.500): 8 Pd at 2.83 Å, 6 Au at 3.27 Å
   Pd (0.250, 0.250, 0.250): 4 Bi at 2.83 Å, 4 Au at 2.83 Å, 6 Pd at 3.27 Å
   Au (0.000, 0.000, 0.500): 8 Pd at 2.83 Å, 6 Bi at 3.27 Å